Crystal structure (computed, ±1.2 kcal/mol per atom)

Ho2MnOs
Space group Fm-3m (No. 225), 16 atoms in the conventional cell
Cell: a = 6.892 Å
Ho ×8 at 0.7500 0.7500 0.2500; neighbours 4 Mn at 2.98 Å, 4 Os at 2.98 Å, 6 Ho at 3.45 Å
Mn ×4 at 0.5000 0.5000 0.5000; neighbours 8 Ho at 2.98 Å, 6 Os at 3.45 Å
Os ×4 at 0.0000 0.0000 0.0000; neighbours 8 Ho at 2.98 Å, 6 Mn at 3.45 Å
Volume 81.8 Å³ per formula unit, formation energy -11 kcal/mol
Same arrangement of atoms: EuAg2Sn, Mg2PdZn, NbNi2Ga, TiWTc2


Crystal structures

### Pr4Ho2Mn23
Space group Imm2 (No. 44), 58 atoms in the conventional cell
Cell: a = 8.847 Å, b = 12.466 Å, c = 8.858 Å
Pr ×4 at 0.0000 0.3000 0.9989; neighbours 13 Mn at 3.08–3.74 Å, 3 Pr at 3.56–4.99 Å, 2 Ho at 3.59 Å
Pr ×4 at 0.2966 0.0000 0.7025; neighbours 13 Mn at 3.07–3.73 Å, 3 Pr at 3.56–3.60 Å, 1 Ho at 3.64 Å
Ho ×4 at 0.2062 0.5000 0.7916; neighbours 13 Mn at 3.01–3.65 Å, 3 Pr at 3.59–3.64 Å, 1 Ho at 3.65 Å
Mn ×4 at 0.0000 0.3246 0.6474; neighbours 9 Mn at 2.52–2.73 Å, 2 Ho at 3.12 Å, 1 Pr at 3.13 Å
Mn ×4 at 0.0000 0.3234 0.3545; neighbours 9 Mn at 2.58–2.73 Å, 3 Pr at 3.15–3.16 Å
Mn ×8 at 0.1467 0.1758 0.4994; neighbours 9 Mn at 2.55–2.74 Å, 2 Pr at 3.13 Å, 1 Ho at 3.14 Å
Mn ×2 at 0.0000 0.0000 0.0018; neighbours 8 Mn at 2.59–2.62 Å, 2 Ho at 3.65 Å, 4 Pr at 3.73 Å
Mn ×4 at 0.0000 0.1197 0.2407; neighbours 10 Mn at 2.59–3.00 Å, 2 Ho at 3.03 Å, 1 Pr at 3.11 Å
Mn ×4 at 0.0000 0.1207 0.7601; neighbours 10 Mn at 2.62–3.01 Å, 3 Pr at 3.07 Å
Mn ×8 at 0.7403 0.3798 0.5013; neighbours 10 Mn at 2.60–3.01 Å, 1 Ho at 3.01 Å, 2 Pr at 3.08 Å
Mn ×8 at 0.2503 0.2474 0.2506; neighbours 8 Mn at 2.55–2.77 Å, 1 Ho at 3.13 Å, 3 Pr at 3.17–3.21 Å
Mn ×2 at 0.5000 0.5000 0.9953; neighbours 8 Mn at 2.55–2.79 Å, 2 Ho at 3.16 Å, 2 Pr at 3.20 Å
Mn ×2 at 0.0000 0.5000 0.5062; neighbours 8 Mn at 2.52–2.74 Å, 2 Ho at 3.12 Å, 2 Pr at 3.24 Å
Volume 488.5 Å³ per formula unit, formation energy 5 kcal/mol

### Ho4MnS7
Space group Cm (No. 8), 24 atoms in the conventional cell
Cell: a = 12.476 Å, b = 3.771 Å, c = 11.357 Å, β = 105.28 °
Ho ×2 at 0.8069 0.5000 0.2047; neighbours 8 S at 2.69–3.57 Å
Ho ×2 at 0.6936 0.0000 0.8014; neighbours 8 S at 2.68–3.64 Å
Ho ×2 at 0.5005 0.5000 0.0053; neighbours 6 S at 2.63–2.70 Å
Ho ×2 at 0.8862 0.0000 0.5679; neighbours 6 S at 2.64–2.75 Å
Mn ×2 at 0.6150 0.5000 0.4222; neighbours 6 S at 2.53–2.65 Å
S ×2 at 0.7574 0.5000 0.6417; neighbours 1 Mn at 2.65 Å, 4 Ho at 2.75–2.87 Å
S ×2 at 0.7335 0.0000 0.3521; neighbours 2 Mn at 2.64 Å, 3 Ho at 2.68–2.83 Å
S ×2 at 0.6614 0.0000 0.0508; neighbours 5 Ho at 2.70–2.96 Å
S ×2 at 0.8401 0.5000 0.9486; neighbours 5 Ho at 2.70–3.04 Å
S ×2 at 0.9641 0.0000 0.2231; neighbours 1 Mn at 2.53 Å, 3 Ho at 2.63–2.69 Å
S ×2 at 0.5376 0.5000 0.7850; neighbours 4 Ho at 2.66–2.68 Å
S ×2 at 0.5036 0.0000 0.4972; neighbours 2 Mn at 2.61 Å, 4 Ho at 2.64–3.64 Å
Volume 257.7 Å³ per formula unit, formation energy -600 kcal/mol

### Ho4MnSi7
Space group Amm2 (No. 38), 24 atoms in the conventional cell
Cell: a = 4.050 Å, b = 3.910 Å, c = 28.598 Å
Ho ×2 at 0.5000 0.0000 0.9106; neighbours 10 Si at 3.01–3.17 Å, 8 Ho at 3.89–4.05 Å
Ho ×2 at 0.0000 0.0000 0.7939; neighbours 8 Si at 2.89–3.12 Å, 8 Ho at 3.64–4.05 Å
Ho ×2 at 0.5000 0.0000 0.5281; neighbours 10 Si at 2.96–3.15 Å, 4 Mn at 3.13 Å, 6 Ho at 3.89–4.05 Å
Ho ×2 at 0.0000 0.5000 0.6866; neighbours 10 Si at 2.88–3.01 Å, 1 Mn at 3.16 Å, 6 Ho at 3.64–4.05 Å
Mn ×2 at 0.0000 0.5000 0.5761; neighbours 5 Si at 2.22–2.30 Å, 5 Ho at 3.13–3.16 Å
Si ×2 at 0.5000 0.5000 0.7645; neighbours 2 Si at 2.49 Å, 6 Ho at 2.94–3.01 Å
Si ×2 at 0.0000 0.0000 0.6125; neighbours 2 Mn at 2.22 Å, 4 Ho at 2.88–3.15 Å
Si ×2 at 0.5000 0.0000 0.7108; neighbours 2 Si at 2.49 Å, 6 Ho at 2.90–3.12 Å
Si ×2 at 0.0000 0.5000 0.9484; neighbours 3 Si at 2.29–2.38 Å, 6 Ho at 3.01–3.05 Å
Si ×2 at 0.0000 0.0000 0.9957; neighbours 1 Mn at 2.30 Å, 2 Si at 2.38 Å, 6 Ho at 2.96–3.17 Å
Si ×2 at 0.5000 0.5000 0.6118; neighbours 2 Mn at 2.27 Å, 4 Ho at 2.95–3.09 Å
Si ×2 at 0.0000 0.5000 0.8684; neighbours 1 Si at 2.29 Å, 6 Ho at 2.89–3.06 Å
Volume 226.4 Å³ per formula unit, formation energy -164 kcal/mol

### Ho2Mn3Si5
Space group P4/mnc (No. 128), 40 atoms in the conventional cell
Cell: a = 10.531 Å, c = 5.403 Å
Ho ×8 at 0.7379 0.5740 0.0000; neighbours 9 Si at 2.76–3.09 Å, 7 Mn at 3.06–3.54 Å, 4 Ho at 3.71–3.89 Å
Mn ×4 at 0.0000 0.5000 0.2500; neighbours 6 Si at 2.38–2.62 Å, 2 Mn at 2.70 Å, 4 Ho at 3.17 Å
Mn ×8 at 0.8578 0.8796 0.0000; neighbours 6 Si at 2.38–2.42 Å, 2 Mn at 2.77 Å, 5 Ho at 3.06–3.54 Å
Si ×4 at 0.5000 0.5000 0.2439; neighbours 4 Mn at 2.40 Å, 1 Si at 2.64 Å, 4 Ho at 2.94 Å
Si ×8 at 0.1759 0.6759 0.2500; neighbours 3 Mn at 2.42–2.62 Å, 2 Si at 2.50 Å, 4 Ho at 3.03–3.09 Å
Si ×8 at 0.9759 0.6840 0.0000; neighbours 4 Mn at 2.38–2.41 Å, 2 Si at 2.50 Å, 3 Ho at 2.76–2.87 Å
Volume 149.8 Å³ per formula unit, formation energy -142 kcal/mol

### Ho3TmMn8
Space group P3m1 (No. 156), 12 atoms in the conventional cell
Cell: a = 5.380 Å, c = 8.555 Å
Ho ×1 at 0.0000 0.0000 0.4381; neighbours 12 Mn at 3.08–3.15 Å, 1 Ho at 3.21 Å, 3 Tm at 3.28 Å
Ho ×1 at 0.0000 0.0000 0.0623; neighbours 12 Mn at 3.09–3.15 Å, 4 Ho at 3.21–3.28 Å
Ho ×1 at 0.3333 0.6667 0.9373; neighbours 12 Mn at 3.09–3.15 Å, 1 Tm at 3.21 Å, 3 Ho at 3.28 Å
Tm ×1 at 0.3333 0.6667 0.5621; neighbours 12 Mn at 3.08–3.15 Å, 4 Ho at 3.21–3.28 Å
Mn ×1 at 0.6667 0.3333 0.5001; neighbours 6 Mn at 2.64 Å, 3 Ho at 3.15 Å, 3 Tm at 3.15 Å
Mn ×1 at 0.6667 0.3333 0.0002; neighbours 6 Mn at 2.65 Å, 6 Ho at 3.15 Å
Mn ×3 at 0.8340 0.6680 0.7493; neighbours 6 Mn at 2.64–2.70 Å, 4 Ho at 3.08–3.13 Å, 2 Tm at 3.13 Å
Mn ×3 at 0.4992 0.9984 0.2507; neighbours 6 Mn at 2.64–2.70 Å, 1 Tm at 3.08 Å, 5 Ho at 3.09–3.14 Å
Volume 214.4 Å³ per formula unit, formation energy -9 kcal/mol

### Na2HoMoPO8
Space group Ibca (No. 73), 104 atoms in the conventional cell
Cell: a = 6.862 Å, b = 12.047 Å, c = 17.851 Å
Na ×16 at 0.9891 0.9479 0.8463; neighbours 6 O at 2.27–3.01 Å
Ho ×8 at 0.2500 0.1783 0.5000; neighbours 8 O at 2.26–2.42 Å
Mo ×8 at 0.0000 0.7500 0.6787; neighbours 4 O at 1.75–1.78 Å
P ×8 at 0.2500 0.4312 0.5000; neighbours 4 O at 1.53 Å
O ×16 at 0.7378 0.9927 0.5685; neighbours 1 P at 1.53 Å, 2 Na at 2.35–2.41 Å, 1 Ho at 2.40 Å
O ×16 at 0.2904 0.7275 0.3782; neighbours 1 Mo at 1.78 Å, 1 Ho at 2.27 Å, 1 Na at 3.01 Å
O ×16 at 0.4617 0.1299 0.2322; neighbours 1 Mo at 1.75 Å, 2 Na at 2.27–2.62 Å
O ×16 at 0.0751 0.3520 0.5078; neighbours 1 P at 1.54 Å, 2 Ho at 2.26–2.42 Å, 1 Na at 2.88 Å
Volume 184.5 Å³ per formula unit, formation energy -819 kcal/mol